Crystal structure (calculated, ±1.2 kcal/mol per atom)

Rb3Er
Space group P6_3/mmc (No. 194), 8 atoms in the conventional cell
Cell: a = 9.304 Å, c = 7.607 Å
Rb ×6 at 0.3432 0.1716 0.7500
Er ×2 at 0.6667 0.3333 0.2500
Volume 285.2 Å³ per formula unit, formation energy 51 kcal/mol